## Relaxed crystal structure (computed, ±0.03 eV/atom)

Ca20Si3Ge9O44
Space group P1 (No. 1), 76 atoms in the conventional cell
Cell: a = 6.923 Å, b = 12.376 Å, c = 13.412 Å, α = 115.20 °, β = 100.55 °, γ = 92.45 °
Ca: neighbours 6 to 8 O at 2.23–3.08 Å
Si: neighbours 4 O at 1.61–1.68 Å
Ge: neighbours 4 O at 1.71–1.85 Å
O: neighbours 0 to 1 Si at 1.61–1.68 Å, 0 to 2 Ge at 1.71–1.85 Å, 2 to 4 Ca at 2.23–3.08 Å
Volume 1012.7 Å³ per formula unit, formation energy -2.998 eV/atom